# DyCoM in Pnma (No. 62): M = Si, Ge and Sn (computed, ±5 kJ/mol per atom)

compound  a (Å)  b (Å)  c (Å)  M–Co distance (Å)  formation energy from the elements (kJ/mol)
DyCoSi    6.847  4.143  6.997  2.37               -216
DyCoGe    6.893  4.208  7.142  2.45               -217
DyCoSn    7.230  4.513  7.337  2.60               -178


# Cs2ZDyCl6 in Fm-3m (No. 225): Z = Li, Na and K (±0.03 eV/atom)

- Cs2LiDyCl6: a 10.359 Å, volume per formula unit 277.9 Å³, Z–Cl distance 2.56 Å, formation energy -2.491 eV/atom
- Cs2NaDyCl6: a 10.631 Å, volume per formula unit 300.4 Å³, Z–Cl distance 2.70 Å, formation energy -2.496 eV/atom
- Cs2KDyCl6: a 11.068 Å, volume per formula unit 338.9 Å³, Z–Cl distance 2.92 Å, formation energy -2.493 eV/atom


# Crystal structures of CsDyS2 (±3 kJ/mol)

1) R-3m, 114.0 Å³ per formula unit, relative energy 0.8 kJ/mol; a = 4.070 Å, c = 23.838 Å
   Cs (0.333, 0.667, 0.667): 6 S at 3.45 Å
   Dy (0.667, 0.333, 0.833): 6 S at 2.76 Å
   S (0.000, 0.000, 0.772): 3 Dy at 2.76 Å, 3 Cs at 3.45 Å
2) P6_3/mmc, 113.8 Å³ per formula unit, relative energy 0.0 kJ/mol; a = 4.070 Å, c = 15.868 Å
   Cs (0.667, 0.333, 0.750): 6 S at 3.44 Å
   Dy (0.000, 0.000, 0.500): 6 S at 2.76 Å
   S (0.333, 0.667, 0.908): 3 Dy at 2.76 Å, 3 Cs at 3.44 Å